# Crystal structures (calculated, from a machine-learned potential, ±5 kJ/mol per atom)

MnSbSe2Br
Space group Pmc2_1 (No. 26), 40 atoms in the conventional cell
Cell: a = 3.933 Å, b = 9.986 Å, c = 25.678 Å
Mn ×2 at 0.0000 0.2490 0.4999; neighbours 6 Se at 2.64–2.73 Å
Mn ×2 at 0.5000 0.2637 0.2410; neighbours 2 Br at 2.63 Å, 4 Se at 2.66–2.79 Å
Mn ×2 at 0.5000 0.7634 0.2589; neighbours 2 Br at 2.63 Å, 4 Se at 2.66–2.78 Å
Mn ×2 at 0.0000 0.2508 0.0001; neighbours 4 Br at 2.66 Å, 2 Se at 2.75 Å
Sb ×2 at 0.0000 0.9446 0.1464; neighbours 5 Se at 2.60–3.09 Å
Sb ×2 at 0.5000 0.0654 0.3912; neighbours 3 Se at 2.60–2.71 Å
Sb ×2 at 0.5000 0.4336 0.6084; neighbours 3 Se at 2.60–2.71 Å
Sb ×2 at 0.0000 0.4438 0.3538; neighbours 5 Se at 2.60–3.09 Å
Se ×2 at 0.0000 0.5067 0.0399; neighbours 2 Mn at 2.65–2.75 Å, 2 Sb at 2.71 Å
Se ×2 at 0.5000 0.4952 0.7852; neighbours 2 Mn at 2.66 Å, 2 Sb at 2.71 Å
Se ×2 at 0.5000 0.9949 0.7151; neighbours 2 Mn at 2.66 Å, 2 Sb at 2.71 Å
Se ×2 at 0.0000 0.0051 0.4599; neighbours 2 Mn at 2.64–2.76 Å, 2 Sb at 2.71 Å
Se ×2 at 0.0000 0.7956 0.8143; neighbours 1 Sb at 2.60 Å, 2 Mn at 2.79 Å
Se ×2 at 0.5000 0.3062 0.4297; neighbours 3 Sb at 2.60–3.09 Å, 2 Mn at 2.73 Å
Se ×2 at 0.5000 0.1924 0.5702; neighbours 3 Sb at 2.60–3.09 Å, 2 Mn at 2.73 Å
Se ×2 at 0.0000 0.7050 0.1857; neighbours 1 Sb at 2.60 Å, 2 Mn at 2.78 Å
Br ×2 at 0.5000 0.8258 0.5634; neighbours 2 Mn at 2.66 Å
Br ×2 at 0.0000 0.3210 0.1766; neighbours 2 Mn at 2.63 Å
Br ×2 at 0.0000 0.1796 0.8234; neighbours 2 Mn at 2.63 Å
Br ×2 at 0.5000 0.6727 0.4364; neighbours 2 Mn at 2.67 Å
Volume 126.0 Å³ per formula unit, formation energy -360 kJ/mol

---

LuPO4
Space group I4_1/amd (No. 141), 24 atoms in the conventional cell, origin choice 2
Cell: a = 6.771 Å, c = 5.931 Å
Lu ×4 at 0.0000 0.2500 0.8750; neighbours 8 O at 2.25–2.33 Å
P ×4 at 0.0000 0.7500 0.6250; neighbours 4 O at 1.54 Å
O ×16 at 0.0000 0.4266 0.2128; neighbours 1 P at 1.54 Å, 2 Lu at 2.25–2.33 Å
Volume 68.0 Å³ per formula unit, formation energy -1970 kJ/mol

---

Li9Co5Mn2O16
Space group P1 (No. 1), 32 atoms in the conventional cell
Cell: a = 2.836 Å, b = 4.877 Å, c = 18.849 Å, α = 94.08 °, β = 90.74 °, γ = 90.68 °
Li ×1 at 0.5189 0.1378 0.8550; neighbours 6 O at 1.90–2.42 Å
Li ×1 at 0.4953 0.3588 0.6312; neighbours 6 O at 2.02–2.19 Å
Li ×1 at 0.4802 0.6267 0.3805; neighbours 6 O at 2.04–2.12 Å
Li ×1 at 0.5226 0.8760 0.1293; neighbours 6 O at 1.97–2.16 Å
Li ×1 at 0.0150 0.6204 0.8624; neighbours 6 O at 1.89–2.34 Å
Li ×1 at 0.9945 0.8679 0.6283; neighbours 6 O at 1.94–2.18 Å
Li ×1 at 0.9730 0.1289 0.3837; neighbours 6 O at 2.01–2.31 Å
Li ×1 at 0.0112 0.3797 0.1263; neighbours 6 O at 2.05–2.15 Å
Li ×1 at 0.0052 0.2523 0.7476; neighbours 6 O at 1.95–2.06 Å
Mn ×1 at 0.0058 0.0076 0.9987; neighbours 6 O at 1.90–1.96 Å
Mn ×1 at 0.4970 0.2510 0.2524; neighbours 6 O at 1.89–2.14 Å
Co ×1 at 0.9888 0.4938 0.5016; neighbours 6 O at 1.90–1.94 Å
Co ×1 at 0.0000 0.7503 0.2515; neighbours 6 O at 1.92–1.94 Å
Co ×1 at 0.5053 0.5069 0.9993; neighbours 6 O at 1.91–1.94 Å
Co ×1 at 0.5044 0.7491 0.7476; neighbours 6 O at 1.80–1.93 Å
Co ×1 at 0.4891 0.9938 0.5021; neighbours 6 O at 1.90–1.93 Å
O ×1 at 0.5000 0.8258 0.9456; neighbours 2 Mn at 1.91 Å, 1 Co at 1.92 Å, 3 Li at 2.25–2.37 Å
O ×1 at 0.5026 0.0292 0.6906; neighbours 1 Co at 1.80 Å, 5 Li at 1.97–2.06 Å
O ×1 at 0.4816 0.3112 0.4469; neighbours 3 Co at 1.92 Å, 3 Li at 2.02–2.05 Å
O ×1 at 0.4938 0.5707 0.1957; neighbours 2 Co at 1.93 Å, 1 Mn at 1.95 Å, 3 Li at 2.01–2.15 Å
O ×1 at 0.9981 0.3251 0.9462; neighbours 1 Mn at 1.90 Å, 2 Co at 1.91 Å, 3 Li at 2.21–2.42 Å
O ×1 at 0.9972 0.5771 0.6931; neighbours 2 Co at 1.91 Å, 4 Li at 1.94–2.10 Å
O ×1 at 0.9833 0.8138 0.4473; neighbours 3 Co at 1.92 Å, 3 Li at 2.01–2.08 Å
O ×1 at 0.0455 0.0545 0.1911; neighbours 2 Mn at 1.91–2.14 Å, 1 Co at 1.94 Å, 3 Li at 1.97–2.07 Å
O ×1 at 0.5066 0.4659 0.8065; neighbours 1 Co at 1.83 Å, 5 Li at 1.89–2.06 Å
O ×1 at 0.4952 0.6730 0.5541; neighbours 3 Co at 1.90 Å, 3 Li at 2.14–2.19 Å
O ×1 at 0.5083 0.9272 0.3059; neighbours 2 Co at 1.92 Å, 1 Mn at 1.93 Å, 3 Li at 2.10–2.31 Å
O ×1 at 0.5119 0.1909 0.0555; neighbours 1 Co at 1.93 Å, 2 Mn at 1.95 Å, 3 Li at 2.09–2.14 Å
O ×1 at 0.0113 0.9222 0.8039; neighbours 4 Li at 1.90–1.99 Å, 2 Co at 1.93 Å
O ×1 at 0.9955 0.1759 0.5550; neighbours 3 Co at 1.91 Å, 3 Li at 2.11–2.18 Å
O ×1 at 0.9513 0.4474 0.3110; neighbours 2 Mn at 1.89–2.11 Å, 1 Co at 1.92 Å, 3 Li at 2.04–2.15 Å
O ×1 at 0.0112 0.6891 0.0541; neighbours 2 Co at 1.93 Å, 1 Mn at 1.93 Å, 3 Li at 2.10–2.16 Å
Volume 260.0 Å³ per formula unit, formation energy -5641 kJ/mol

---

CeCu3Ga2
Space group Cmmm (No. 65), 12 atoms in the conventional cell
Cell: a = 5.280 Å, b = 8.802 Å, c = 4.147 Å
Ce ×2 at 0.5000 0.0000 0.0000; neighbours 10 Cu at 2.98–3.36 Å, 8 Ga at 3.30 Å, 2 Ce at 4.15 Å
Ga ×4 at 0.2500 0.2500 0.5000; neighbours 6 Cu at 2.57 Å, 2 Ga at 2.64 Å, 4 Ce at 3.30 Å
Cu ×4 at 0.5000 0.3390 0.0000; neighbours 5 Cu at 2.51–3.07 Å, 4 Ga at 2.58 Å, 3 Ce at 2.98 Å
Cu ×2 at 0.0000 0.0000 0.5000; neighbours 4 Cu at 2.51 Å, 4 Ga at 2.57 Å, 4 Ce at 3.36 Å
Volume 96.4 Å³ per formula unit, formation energy -255 kJ/mol

---

Rb2AgCeF6
Space group Fm-3m (No. 225), 40 atoms in the conventional cell
Cell: a = 9.308 Å
Rb ×8 at 0.2500 0.7500 0.7500; neighbours 12 F at 3.29 Å
Ce ×4 at 0.0000 0.0000 0.0000; neighbours 6 F at 2.26 Å
Ag ×4 at 0.5000 0.0000 0.0000; neighbours 6 F at 2.39 Å
F ×24 at 0.7569 0.0000 0.0000; neighbours 1 Ce at 2.26 Å, 1 Ag at 2.39 Å, 4 Rb at 3.29 Å
Volume 201.6 Å³ per formula unit, formation energy -2961 kJ/mol

---

ZnH11C2P2NO8
Space group Cc (No. 9), 200 atoms in the conventional cell
Cell: a = 12.622 Å, b = 10.681 Å, c = 14.561 Å, β = 98.28 °
Zn ×4 at 0.6017 0.6225 0.0787; neighbours 4 O at 1.92–1.95 Å
Zn ×4 at 0.3471 0.1283 0.4973; neighbours 4 O at 1.90–1.96 Å
P ×4 at 0.8634 0.1117 0.1172; neighbours 4 O at 1.51–1.57 Å
P ×4 at 0.5843 0.1196 0.4596; neighbours 4 O at 1.50–1.57 Å
P ×4 at 0.3188 0.0184 0.1854; neighbours 4 O at 1.51–1.58 Å
P ×4 at 0.1301 0.0263 0.3847; neighbours 4 O at 1.50–1.57 Å
H ×4 at 0.8261 0.9895 0.3205; neighbours 1 C at 1.09 Å
H ×4 at 0.7986 0.8502 0.3804; neighbours 1 C at 1.09 Å
H ×4 at 0.6298 0.9991 0.2628; neighbours 1 C at 1.09 Å
H ×4 at 0.5949 0.2277 0.0593; neighbours 1 C at 1.09 Å
H ×4 at 0.6085 0.8532 0.3163; neighbours 1 C at 1.09 Å
H ×4 at 0.5707 0.8724 0.1941; neighbours 1 C at 1.09 Å
H ×4 at 0.5584 0.3389 0.1408; neighbours 1 C at 1.09 Å
H ×4 at 0.4923 0.1913 0.1268; neighbours 1 C at 1.09 Å
H ×4 at 0.4612 0.8212 0.4206; neighbours 1 C at 1.09 Å
H ×4 at 0.3956 0.3483 0.3027; neighbours 1 C at 1.09 Å
H ×4 at 0.3467 0.7231 0.3959; neighbours 1 C at 1.09 Å
H ×4 at 0.3539 0.8383 0.4861; neighbours 1 C at 1.09 Å
H ×4 at 0.3125 0.7525 0.2122; neighbours 1 O at 0.99 Å
H ×4 at 0.7553 0.8976 0.1791; neighbours 1 N at 1.03 Å
H ×4 at 0.7349 0.7603 0.2268; neighbours 1 N at 1.03 Å
H ×4 at 0.7029 0.9928 0.5238; neighbours 1 O at 1.00 Å
H ×4 at 0.6355 0.2525 0.3609; neighbours 1 O at 0.98 Å
H ×4 at 0.5221 0.5970 0.2614; neighbours 1 O at 1.00 Å
H ×4 at 0.4876 0.6118 0.4855; neighbours 1 N at 1.03 Å
H ×4 at 0.3917 0.3691 0.0484; neighbours 1 N at 1.04 Å
H ×4 at 0.4229 0.0898 0.3094; neighbours 1 O at 0.98 Å
H ×4 at 0.2106 0.9068 0.2901; neighbours 1 O at 1.05 Å
C ×4 at 0.8201 0.8881 0.3165; neighbours 3 H at 1.09 Å, 1 N at 1.48 Å
C ×4 at 0.6281 0.8982 0.2540; neighbours 3 H at 1.09 Å, 1 N at 1.48 Å
C ×4 at 0.5295 0.2655 0.0918; neighbours 3 H at 1.09 Å, 1 N at 1.48 Å
C ×4 at 0.3986 0.7722 0.4501; neighbours 3 H at 1.09 Å, 1 N at 1.48 Å
N ×4 at 0.7358 0.8557 0.2385; neighbours 2 H at 1.03 Å, 2 C at 1.48 Å
N ×4 at 0.4491 0.3206 0.0185; neighbours 2 H at 1.03 Å, 2 C at 1.48 Å
O ×4 at 0.8117 0.9851 0.0925; neighbours 1 P at 1.52 Å
O ×4 at 0.8112 0.1604 0.2022; neighbours 1 H at 0.99 Å, 1 P at 1.57 Å
O ×4 at 0.6103 0.7948 0.0417; neighbours 1 P at 1.50 Å, 1 Zn at 1.93 Å
O ×4 at 0.6425 0.1633 0.3768; neighbours 1 H at 0.98 Å, 1 P at 1.57 Å
O ×4 at 0.6315 0.9873 0.4834; neighbours 1 H at 1.00 Å, 1 P at 1.55 Å
O ×4 at 0.5350 0.6015 0.3304; neighbours 1 H at 1.00 Å, 1 P at 1.56 Å
O ×4 at 0.4843 0.5957 0.1497; neighbours 1 P at 1.54 Å, 1 Zn at 1.95 Å
O ×4 at 0.4659 0.1051 0.4255; neighbours 1 P at 1.51 Å, 1 Zn at 1.96 Å
O ×4 at 0.4146 0.0938 0.2414; neighbours 1 H at 0.98 Å, 1 P at 1.58 Å
O ×4 at 0.3547 0.9952 0.0922; neighbours 1 P at 1.51 Å, 1 Zn at 1.90 Å
O ×4 at 0.3425 0.7016 0.0366; neighbours 1 P at 1.51 Å, 1 Zn at 1.91 Å
O ×4 at 0.2979 0.8998 0.2377; neighbours 1 P at 1.52 Å
O ×4 at 0.2210 0.1048 0.1762; neighbours 1 P at 1.53 Å, 1 Zn at 1.92 Å
O ×4 at 0.2303 0.1038 0.3967; neighbours 1 P at 1.50 Å, 1 Zn at 1.94 Å
O ×4 at 0.1463 0.9047 0.3283; neighbours 1 H at 1.05 Å, 1 P at 1.57 Å
O ×4 at 0.0899 0.9906 0.4741; neighbours 1 P at 1.51 Å, 1 Zn at 1.93 Å
Volume 242.8 Å³ per formula unit, formation energy -2984 kJ/mol